Lowest-energy products of mixtures of solids, 0 K (computed, from a machine-learned potential)

TcO2 + Y2O3: no products of lower energy found
GaCl3 + 3 Rb ⟶ Ga + 3 RbCl   -786 ± 13 kJ/mol

* * *

DyBr3 + CaBr2: no products of lower energy found
MoO3 + Nb2O5: no products of lower energy found
4 CdS + 3 P2S5 -> P2S7 + 4 CdPS3   -1.85 ± 0.7 eV